Average voltages against K, lowest structures at 0 K (computed, from a machine-learned potential)

composition without K,step,K per unit of it,voltage against K metal (V),± (V)
SnP2O7,SnP2O7 to K2SnP2O7,0 to 2,2.68,0.13
TaO3,K9Ta10O30 to KTaO3,0.9 to 1,5.55,0.4
ThTi2O6,ThTi2O6 to KThTi2O6,0 to 1,0.84,0.14
TiO2,TiO2 to KTi6O12,0 to 0.17,1.68,0.17
TiO2,KTi6O12 to KTi4O8,0.17 to 0.25,1.45,0.3

Average voltages against K, lowest structures at 0 K (±0.14 V)

- VAsO5: step VAsO5 to KVAsO5, K per unit of it 0 to 1, voltage against K metal 3.90 V
- VCPO7: step K2VCPO7 to K3VCPO7, K per unit of it 2 to 3, voltage against K metal 2.09 V

Average voltages against K, lowest structures at 0 K (±0.12 V)

- VO2: step VO2 to KV4O8, K per unit of it 0 to 0.25, voltage against K metal 2.59 V
- VO3: step VO3 to KVO3, K per unit of it 0 to 1, voltage against K metal 4.15 V
- VO4: step KVO4 to K3VO4, K per unit of it 1 to 3, voltage against K metal 3.12 V

Average voltages against K, lowest structures at 0 K (±0.14 V)

composition without K,step,K per unit of it,voltage against K metal (V)
VPO5,VPO5 to KVPO5,0 to 1,4.04
VP2O7,VP2O7 to KVP2O7,0 to 1,4.13
VP2O8,K2VP2O8 to K3VP2O8,2 to 3,2.56